## Relaxed crystal structures (computed, ±1.2 kcal/mol per atom)

### Cs9Nb2As6
Space group Pbca (No. 61), 136 atoms in the conventional cell
Cell: a = 16.842 Å, b = 18.033 Å, c = 17.381 Å
Cs ×8 at 0.2806 0.1290 0.5015; neighbours 6 As at 3.49–4.00 Å, 2 Nb at 3.56–3.63 Å, 9 Cs at 3.79–6.02 Å
Cs ×8 at 0.2616 0.1384 0.7279; neighbours 6 As at 3.55–4.02 Å, 11 Cs at 3.76–5.92 Å, 2 Nb at 3.77–4.50 Å
Cs ×8 at 0.2675 0.1179 0.2777; neighbours 6 As at 3.69–4.10 Å, 2 Nb at 3.87–4.56 Å, 10 Cs at 3.90–5.91 Å
Cs ×8 at 0.0365 0.3329 0.7064; neighbours 4 As at 3.52–3.89 Å, 12 Cs at 3.82–6.01 Å, 1 Nb at 4.45 Å
Cs ×8 at 0.0653 0.1667 0.5510; neighbours 4 As at 3.49–3.59 Å, 10 Cs at 3.76–6.01 Å, 1 Nb at 4.35 Å
Cs ×8 at 0.0521 0.0852 0.7782; neighbours 4 As at 3.51–3.74 Å, 12 Cs at 3.76–6.04 Å, 1 Nb at 4.47 Å
Cs ×8 at 0.5116 0.1101 0.5038; neighbours 6 As at 3.63–4.34 Å, 10 Cs at 3.82–5.76 Å, 2 Nb at 3.93–4.07 Å
Cs ×8 at 0.0946 0.9841 0.3964; neighbours 5 As at 3.51–4.47 Å, 10 Cs at 3.93–4.99 Å, 2 Nb at 4.28–4.32 Å
Cs ×8 at 0.4119 0.2982 0.6023; neighbours 4 As at 3.45–3.72 Å, 10 Cs at 3.76–6.04 Å, 2 Nb at 4.12–4.18 Å
Nb ×8 at 0.2315 0.3154 0.4376; neighbours 4 As at 2.47–2.58 Å, 1 Nb at 3.22 Å, 8 Cs at 3.63–4.56 Å
Nb ×8 at 0.2744 0.9422 0.5682; neighbours 4 As at 2.47–2.59 Å, 1 Nb at 3.22 Å, 7 Cs at 3.56–4.50 Å
As ×8 at 0.1258 0.2438 0.3736; neighbours 1 Nb at 2.47 Å, 8 Cs at 3.53–4.02 Å
As ×8 at 0.3683 0.2793 0.3932; neighbours 1 Nb at 2.52 Å, 8 Cs at 3.59–4.34 Å
As ×8 at 0.3836 0.0019 0.6404; neighbours 1 Nb at 2.47 Å, 8 Cs at 3.51–4.47 Å
As ×8 at 0.1416 0.9890 0.6085; neighbours 1 Nb at 2.49 Å, 8 Cs at 3.56–4.01 Å
As ×8 at 0.2082 0.3028 0.5837; neighbours 2 Nb at 2.55–2.58 Å, 7 Cs at 3.45–3.99 Å
As ×8 at 0.2985 0.9526 0.4213; neighbours 2 Nb at 2.54–2.59 Å, 6 Cs at 3.49–3.92 Å
Volume 659.9 Å³ per formula unit, formation energy -226 kcal/mol

### Cs3Nb2AsSe11
Space group Cc (No. 9), 68 atoms in the conventional cell
Cell: a = 15.163 Å, b = 13.678 Å, c = 10.119 Å, β = 98.46 °
Cs ×4 at 0.7799 0.5769 0.3452; neighbours 12 Se at 3.51–4.57 Å
Cs ×4 at 0.3870 0.5698 0.6024; neighbours 12 Se at 3.51–4.47 Å
Cs ×4 at 0.1338 0.4263 0.4316; neighbours 12 Se at 3.45–4.68 Å
Nb ×4 at 0.1885 0.2683 0.8295; neighbours 7 Se at 2.34–2.87 Å
Nb ×4 at 0.0063 0.2027 0.0169; neighbours 7 Se at 2.34–2.91 Å
As ×4 at 0.9215 0.6630 0.7785; neighbours 3 Se at 2.38–2.43 Å
Se ×4 at 0.7712 0.6609 0.6707; neighbours 1 As at 2.38 Å, 1 Nb at 2.63 Å, 3 Cs at 3.51–4.68 Å
Se ×4 at 0.5924 0.5414 0.0768; neighbours 1 Se at 2.34 Å, 1 Nb at 2.59 Å, 3 Cs at 3.51–4.26 Å
Se ×4 at 0.9924 0.3908 0.0912; neighbours 1 As at 2.43 Å, 1 Nb at 2.70 Å, 3 Cs at 3.80 Å
Se ×4 at 0.1827 0.7113 0.5861; neighbours 1 Se at 2.38 Å, 2 Nb at 2.63–2.91 Å, 4 Cs at 3.63–4.22 Å
Se ×4 at 0.9905 0.8192 0.7718; neighbours 1 As at 2.38 Å, 1 Nb at 2.64 Å, 4 Cs at 4.04–4.57 Å
Se ×4 at 0.7977 0.6900 0.0203; neighbours 1 Se at 2.38 Å, 1 Nb at 2.58 Å, 3 Cs at 3.60–4.05 Å
Se ×4 at 0.2576 0.4121 0.7722; neighbours 1 Nb at 2.34 Å, 4 Cs at 3.45–3.68 Å
Se ×4 at 0.8575 0.1667 0.9345; neighbours 1 Nb at 2.34 Å, 4 Cs at 3.62–3.77 Å
Se ×4 at 0.0212 0.6699 0.3108; neighbours 1 Se at 2.35 Å, 2 Nb at 2.65–2.75 Å, 4 Cs at 3.86–4.61 Å
Se ×4 at 0.0850 0.0961 0.8564; neighbours 1 Se at 2.34 Å, 2 Nb at 2.60–2.87 Å, 2 Cs at 3.67–3.80 Å
Se ×4 at 0.0618 0.7563 0.1277; neighbours 1 Se at 2.35 Å, 1 Nb at 2.61 Å, 2 Cs at 3.47–3.54 Å
Volume 519.0 Å³ per formula unit, formation energy -343 kcal/mol